GeS2 with sulfides of the alkaline earth metals (calculated, machine-learned potential, ±0.16 eV)

- Mg: reaction 2 MgS + GeS2 -> Mg2GeS4, reaction energy per formula unit formed -0.30 eV
- Ca: reaction 2 CaS + GeS2 -> Ca2GeS4, reaction energy per formula unit formed -0.21 eV
- Sr: reaction 2 SrS + GeS2 -> Sr2GeS4, reaction energy per formula unit formed -0.40 eV
- Ba: reaction 2 BaS + GeS2 -> Ba2GeS4, reaction energy per formula unit formed -0.99 eV

* * *

BaS with sulfides of group 14 (±4 kcal/mol)

| element | reaction | energy per formula unit of product (kcal/mol) | change in volume (%) |
| --- | --- | --- | --- |
| Si | SiS2 + 2 BaS ⟶ Ba2SiS4 | -30 | -8.7 |
| Ge | GeS2 + 2 BaS ⟶ Ba2GeS4 | -23 | -6.7 |
| Sn | SnS2 + 2 BaS ⟶ Ba2SnS4 | -15 | 0.9 |

* * *

BaS with sulfides of group 14 (±20 kJ/mol)

Si: reaction SiS2 + 3 BaS = Ba3SiS5; energy per formula unit of product -140 kJ/mol; change in volume -8.5 %. Ge: reaction GeS2 + 3 BaS = Ba3GeS5; energy per formula unit of product -111 kJ/mol; change in volume -7.6 %. Sn: reaction SnS2 + 3 BaS = Ba3SnS5; energy per formula unit of product -38 kJ/mol; change in volume -3.6 %.

* * *

BaS with sulfides of group 4 (±3 kcal/mol)

| element | reaction | energy per formula unit of product (kcal/mol) | change in volume (%) |
| --- | --- | --- | --- |
| Ti | TiS2 + BaS → BaTiS3 | -10 | -7.1 |
| Zr | ZrS2 + BaS → BaZrS3 | -10 | -6.6 |
| Hf | HfS2 + BaS → BaHfS3 | -11 | -9.2 |